## Crystal structures (computed, machine-learned potential, ±0.07 eV per atom)

### KLaSiS4
Space group P2_1 (No. 4), 14 atoms in the conventional cell
Cell: a = 6.547 Å, b = 6.581 Å, c = 8.597 Å, β = 107.53 °
K ×2 at 0.2794 0.9713 0.0678
La ×2 at 0.7681 0.4852 0.4479
Si ×2 at 0.2112 0.4635 0.3102
S ×2 at 0.4063 0.4623 0.1573
S ×2 at 0.9875 0.2221 0.2650
S ×2 at 0.0143 0.7249 0.2750
S ×2 at 0.6080 0.9378 0.4386
Volume 176.6 Å³ per formula unit, formation energy -11.90 eV per formula unit

---

### LiGe
Space group I4_1/amd (No. 141), 24 atoms in the conventional cell, origin choice 2
Cell: a = 4.020 Å, c = 23.083 Å
Li ×4 at 0.5000 0.7500 0.3750
Li ×8 at 0.5000 0.2500 0.4626
Ge ×4 at 0.0000 0.7500 0.6250
Ge ×8 at 0.5000 0.2500 0.2986
Volume 31.1 Å³ per formula unit, formation energy -0.50 eV per formula unit

---

### SnP2O7
Space group P-1 (No. 2), 20 atoms in the conventional cell
Cell: a = 6.424 Å, b = 6.486 Å, c = 6.933 Å, α = 85.93 °, β = 63.29 °, γ = 88.39 °
Sn ×2 at 0.1138 0.3440 0.7925
P ×2 at 0.3380 0.6280 0.3363
P ×2 at 0.0729 0.8593 0.7101
O ×2 at 0.8077 0.3417 0.7834
O ×2 at 0.1443 0.1276 0.3061
O ×2 at 0.8399 0.9589 0.2181
O ×2 at 0.2967 0.8057 0.4936
O ×2 at 0.5922 0.6396 0.1751
O ×2 at 0.0695 0.6647 0.8719
O ×2 at 0.2805 0.4286 0.4797
Volume 128.7 Å³ per formula unit, formation energy -22.60 eV per formula unit

---

### Na3GaTiSiP2O12
Space group Cc (No. 9), 240 atoms in the conventional cell
Cell: a = 15.052 Å, b = 8.685 Å, c = 21.417 Å, β = 90.34 °
Na ×4 at 0.5013 0.5092 0.4989
Na ×4 at 0.8328 0.5037 0.8303
Na ×4 at 0.6586 0.9546 0.1636
Na ×4 at 0.5011 0.1338 0.2468
Na ×4 at 0.8145 0.1834 0.2361
Na ×4 at 0.8307 0.1389 0.5806
Na ×4 at 0.6529 0.6996 0.5938
Na ×4 at 0.8525 0.1774 0.9176
Na ×4 at 0.6671 0.6327 0.9131
Ti ×4 at 0.9995 0.9945 0.6470
Ti ×4 at 0.8369 0.4942 0.9785
Ti ×4 at 0.6682 0.0089 0.3138
Ga ×4 at 0.5028 0.5056 0.3545
Ga ×4 at 0.8284 0.4990 0.6853
Ga ×4 at 0.6706 0.0033 0.0194
Si ×4 at 0.6462 0.3601 0.2529
Si ×4 at 0.8336 0.7964 0.5828
Si ×4 at 0.8179 0.8524 0.9187
P ×4 at 0.8543 0.8504 0.2518
P ×4 at 0.5009 0.7894 0.2513
P ×4 at 0.6872 0.3586 0.5796
P ×4 at 0.9794 0.3650 0.5871
P ×4 at 0.5224 0.8606 0.9148
P ×4 at 0.6644 0.2879 0.9210
O ×4 at 0.9113 0.8793 0.3095
O ×4 at 0.9876 0.1859 0.3067
O ×4 at 0.6015 0.4171 0.3160
O ×4 at 0.5789 0.6121 0.6934
O ×4 at 0.5082 0.3118 0.6914
O ×4 at 0.8950 0.0714 0.6933
O ×4 at 0.7517 0.3722 0.6345
O ×4 at 0.8186 0.6837 0.6408
O ×4 at 0.9387 0.4220 0.6475
O ×4 at 0.9161 0.5975 0.0317
O ×4 at 0.8418 0.3061 0.0188
O ×4 at 0.7286 0.5694 0.0206
O ×4 at 0.5826 0.9153 0.9663
O ×4 at 0.6605 0.2088 0.9843
O ×4 at 0.7733 0.9301 0.9787
O ×4 at 0.7501 0.1153 0.3582
O ×4 at 0.6698 0.8313 0.3683
O ×4 at 0.5593 0.0895 0.3508
O ×4 at 0.9115 0.0635 0.4107
O ×4 at 0.5860 0.6028 0.4161
O ×4 at 0.5143 0.3151 0.4183
O ×4 at 0.6002 0.4482 0.5889
O ×4 at 0.9210 0.9070 0.5864
O ×4 at 0.9851 0.1870 0.5874
O ×4 at 0.7436 0.5701 0.7447
O ×4 at 0.9187 0.6079 0.7468
O ×4 at 0.8485 0.3232 0.7446
O ×4 at 0.9276 0.4275 0.9183
O ×4 at 0.7510 0.3851 0.9159
O ×4 at 0.8205 0.6664 0.9219
O ×4 at 0.5717 0.0684 0.0803
O ×4 at 0.7473 0.0906 0.0840
O ×4 at 0.6698 0.8119 0.0722
O ×4 at 0.7619 0.9244 0.2568
O ×4 at 0.5841 0.8893 0.2535
O ×4 at 0.6562 0.1693 0.2524
Volume 233.3 Å³ per formula unit, formation energy -53.96 eV per formula unit

---

### MoO5
Space group P1 (No. 1), 12 atoms in the conventional cell
Cell: a = 3.904 Å, b = 5.312 Å, c = 7.810 Å, α = 92.32 °, β = 90.45 °, γ = 106.16 °
Mo ×1 at 0.1265 0.9903 0.7430
Mo ×1 at 0.0291 0.0165 0.2418
O ×1 at 0.5616 0.9782 0.7107
O ×1 at 0.5844 0.0014 0.2136
O ×1 at 0.8688 0.6384 0.6549
O ×1 at 0.1638 0.3601 0.7571
O ×1 at 0.2641 0.3578 0.1518
O ×1 at 0.9313 0.6383 0.2133
O ×1 at 0.0785 0.9629 0.9606
O ×1 at 0.1136 0.0516 0.4602
O ×1 at 0.1805 0.5223 0.2852
O ×1 at 0.0979 0.4822 0.6077
Volume 77.7 Å³ per formula unit, formation energy -5.78 eV per formula unit

---

### AcHg2Sn
Space group Fm-3m (No. 225), 16 atoms in the conventional cell
Cell: a = 7.554 Å
Ac ×4 at 0.0000 0.5000 0.0000
Sn ×4 at 0.0000 0.0000 0.0000
Hg ×8 at 0.7500 0.7500 0.2500
Volume 107.8 Å³ per formula unit, formation energy -2.09 eV per formula unit
Same arrangement of atoms: Li2CeTl, Li2CeGa


## Crystal structure (±3 kJ/mol per atom)

NdB7ClO18
Space group P2_1/c (No. 14), 108 atoms in the conventional cell
Cell: a = 8.096 Å, b = 16.456 Å, c = 12.724 Å, β = 129.47 °
Nd ×4 at 0.5713 0.2872 0.2959
B ×4 at 0.8457 0.3051 0.6717
B ×4 at 0.1864 0.2867 0.2932
B ×4 at 0.1020 0.2953 0.9303
B ×4 at 0.4737 0.2486 0.0330
B ×4 at 0.0047 0.2620 0.5635
B ×4 at 0.1864 0.4299 0.2454
B ×4 at 0.9336 0.4224 0.8134
Cl ×4 at 0.4953 0.0849 0.3619
O ×4 at 0.3283 0.2784 0.0446
O ×4 at 0.8384 0.2916 0.5544
O ×4 at 0.4134 0.2787 0.4126
O ×4 at 0.1882 0.2648 0.1823
O ×4 at 0.8269 0.3885 0.6879
O ×4 at 0.9667 0.2583 0.4430
O ×4 at 0.0542 0.2713 0.7992
O ×4 at 0.6750 0.2432 0.1541
O ×4 at 0.3954 0.4154 0.2944
O ×4 at 0.1105 0.3683 0.2750
O ×4 at 0.0003 0.4401 0.4220
O ×4 at 0.5740 0.1485 0.3177
O ×4 at 0.8127 0.4242 0.3501
O ×4 at 0.5800 0.0097 0.3618
O ×4 at 0.5734 0.1069 0.4948
O ×4 at 0.2674 0.0866 0.2659
O ×4 at 0.0565 0.3777 0.9293
O ×4 at 0.0763 0.4957 0.1742
Volume 327.2 Å³ per formula unit, formation energy -5365 kJ/mol